Crystal structure (calculated, machine-learned potential, ±0.03 eV/atom)

WGeO4
Space group P2_1/c (No. 14), 24 atoms in the conventional cell
Cell: a = 4.945 Å, b = 11.326 Å, c = 7.461 Å, β = 131.32 °
Ge ×4 at 0.9626 0.9880 0.2808
W ×4 at 0.5798 0.2506 0.3277
O ×4 at 0.8183 0.0963 0.4128
O ×4 at 0.4730 0.3963 0.3747
O ×4 at 0.3480 0.7930 0.3707
O ×4 at 0.8634 0.6967 0.3834
Volume 78.5 Å³ per formula unit, formation energy -1.908 eV/atom

Crystal structures (±1.2 kcal/mol per atom)

CoF3
Space group P4/mbm (No. 127), 8 atoms in the conventional cell
Cell: a = 5.347 Å, c = 3.788 Å
Co ×2 at 0.0000 0.5000 0.0000; neighbours 6 F at 1.86–1.92 Å
F ×2 at 0.0000 0.5000 0.5000; neighbours 2 Co at 1.89 Å
F ×4 at 0.7462 0.7538 0.0000; neighbours 2 Co at 1.86–1.92 Å
Volume 54.2 Å³ per formula unit, formation energy -185 kcal/mol

SrMgP3N5O2
Space group P2_1/c (No. 14), 48 atoms in the conventional cell
Cell: a = 6.902 Å, b = 6.596 Å, c = 13.866 Å, β = 118.28 °
Sr ×4 at 0.9801 0.7459 0.6050; neighbours 3 O at 2.54–3.07 Å, 6 N at 2.60–3.22 Å
Mg ×4 at 0.5211 0.5061 0.8854; neighbours 3 O at 2.04–2.26 Å, 3 N at 2.08–2.30 Å
P ×4 at 0.5641 0.0176 0.8806; neighbours 4 N at 1.61–1.63 Å
P ×4 at 0.7591 0.2747 0.5885; neighbours 1 O at 1.56 Å, 3 N at 1.61 Å
P ×4 at 0.7767 0.7594 0.7894; neighbours 1 O at 1.55 Å, 3 N at 1.62–1.64 Å
N ×4 at 0.5492 0.3108 0.6085; neighbours 2 P at 1.61 Å, 1 Mg at 2.08 Å
N ×4 at 0.6100 0.7040 0.6613; neighbours 2 P at 1.62 Å, 1 Mg at 2.16 Å, 1 Sr at 3.02 Å
N ×4 at 0.6756 0.9767 0.8021; neighbours 2 P at 1.63 Å, 1 Mg at 2.30 Å, 1 Sr at 2.75 Å
N ×4 at 0.0155 0.8010 0.7983; neighbours 2 P at 1.61 Å, 2 Sr at 2.60–3.22 Å
N ×4 at 0.2273 0.5840 0.5032; neighbours 2 P at 1.61–1.63 Å, 2 Sr at 2.65–2.89 Å
O ×4 at 0.7219 0.0489 0.5503; neighbours 1 P at 1.56 Å, 2 Mg at 2.07–2.26 Å, 1 Sr at 2.54 Å
O ×4 at 0.7889 0.5920 0.8704; neighbours 1 P at 1.55 Å, 1 Mg at 2.04 Å, 2 Sr at 2.71–3.07 Å
Volume 139.0 Å³ per formula unit, formation energy -427 kcal/mol

MgNb4S12
Space group P1 (No. 1), 17 atoms in the conventional cell
Cell: a = 4.905 Å, b = 6.744 Å, c = 9.290 Å, α = 89.49 °, β = 89.94 °, γ = 89.99 °
Mg ×1 at 0.2431 0.8983 0.9706; neighbours 6 S at 2.48–2.59 Å
Nb ×1 at 0.7433 0.8465 0.6448; neighbours 8 S at 2.49–2.66 Å
Nb ×1 at 0.7433 0.4022 0.6584; neighbours 8 S at 2.44–2.63 Å
Nb ×1 at 0.2442 0.1506 0.3517; neighbours 8 S at 2.48–2.66 Å
Nb ×1 at 0.2441 0.5995 0.3411; neighbours 8 S at 2.45–2.62 Å
S ×1 at 0.4542 0.3707 0.1631; neighbours 1 S at 2.02 Å, 2 Nb at 2.49 Å
S ×1 at 0.7438 0.1391 0.4608; neighbours 4 Nb at 2.56–2.66 Å
S ×1 at 0.7438 0.6087 0.4411; neighbours 4 Nb at 2.44–2.62 Å
S ×1 at 0.2435 0.3861 0.5556; neighbours 4 Nb at 2.45–2.63 Å
S ×1 at 0.9830 0.6292 0.8283; neighbours 1 S at 2.35 Å, 2 Nb at 2.50–2.53 Å, 1 Mg at 2.59 Å
S ×1 at 0.2436 0.8636 0.5350; neighbours 4 Nb at 2.54–2.66 Å
S ×1 at 0.4922 0.8810 0.2028; neighbours 2 S at 2.44–2.47 Å, 1 Mg at 2.48 Å, 2 Nb at 2.59 Å
S ×1 at 0.5073 0.1165 0.7968; neighbours 1 S at 2.31 Å, 1 Mg at 2.53 Å, 2 Nb at 2.58 Å
S ×1 at 0.5031 0.6291 0.8284; neighbours 1 S at 2.35 Å, 2 Nb at 2.50–2.53 Å, 1 Mg at 2.59 Å
S ×1 at 0.0433 0.3705 0.1592; neighbours 1 S at 2.02 Å, 2 Nb at 2.50 Å
S ×1 at 0.9953 0.8810 0.2032; neighbours 2 S at 2.44–2.47 Å, 1 Mg at 2.48 Å, 2 Nb at 2.59 Å
S ×1 at 0.9789 0.1163 0.7967; neighbours 1 S at 2.31 Å, 1 Mg at 2.53 Å, 2 Nb at 2.58 Å
Volume 307.3 Å³ per formula unit, formation energy -362 kcal/mol

MgC4N6
Space group Pnnm (No. 58), 22 atoms in the conventional cell
Cell: a = 6.082 Å, b = 7.112 Å, c = 7.434 Å
Mg ×2 at 0.0000 0.5000 0.0000; neighbours 6 N at 2.12–2.20 Å
C ×8 at 0.2318 0.1485 0.1509; neighbours 2 N at 1.16–1.32 Å
N ×4 at 0.3425 0.7211 0.5000; neighbours 2 C at 1.32 Å, 1 Mg at 2.20 Å
N ×8 at 0.2897 0.0932 0.7099; neighbours 1 C at 1.16 Å, 1 Mg at 2.12 Å
Volume 160.8 Å³ per formula unit, formation energy 15 kcal/mol

NaCu2NbS4
Space group P1 (No. 1), 16 atoms in the conventional cell
Cell: a = 5.530 Å, b = 7.501 Å, c = 8.839 Å, α = 88.04 °, β = 85.23 °, γ = 85.88 °
Na ×1 at 0.2817 0.8195 0.6100; neighbours 5 S at 2.84–3.32 Å
Na ×1 at 0.9178 0.3215 0.3124; neighbours 5 S at 2.71–3.46 Å
Nb ×1 at 0.2024 0.7302 0.2326; neighbours 4 S at 2.28–2.32 Å, 4 Cu at 2.76 Å
Nb ×1 at 0.2651 0.2422 0.7760; neighbours 4 S at 2.27–2.33 Å, 3 Cu at 2.77 Å
Cu ×1 at 0.7037 0.7364 0.2176; neighbours 4 S at 2.33–2.36 Å, 2 Nb at 2.77 Å
Cu ×1 at 0.7627 0.2445 0.7892; neighbours 4 S at 2.31–2.34 Å, 2 Nb at 2.77 Å
Cu ×1 at 0.2440 0.0185 0.0314; neighbours 4 S at 2.31–2.38 Å, 2 Nb at 2.76 Å
Cu ×1 at 0.2566 0.5189 0.9790; neighbours 4 S at 2.31–2.39 Å, 1 Nb at 2.77 Å
S ×1 at 0.9971 0.7742 0.0147; neighbours 1 Nb at 2.32 Å, 3 Cu at 2.32–2.38 Å
S ×1 at 0.9980 0.2764 0.9927; neighbours 3 Cu at 2.32–2.39 Å, 1 Nb at 2.33 Å, 1 Na at 2.85 Å
S ×1 at 0.4178 0.9772 0.2605; neighbours 1 Nb at 2.30 Å, 2 Cu at 2.31–2.33 Å, 1 Na at 3.32 Å
S ×1 at 0.5286 0.0003 0.8218; neighbours 1 Nb at 2.29 Å, 2 Cu at 2.31–2.33 Å, 1 Na at 2.84 Å
S ×1 at 0.4738 0.4866 0.1961; neighbours 1 Nb at 2.29 Å, 2 Cu at 2.34–2.36 Å, 2 Na at 2.92–3.46 Å
S ×1 at 0.4882 0.4914 0.7502; neighbours 1 Nb at 2.31 Å, 2 Cu at 2.31–2.34 Å, 1 Na at 2.92 Å
S ×1 at 0.9254 0.6819 0.4323; neighbours 1 Nb at 2.28 Å, 1 Cu at 2.35 Å, 2 Na at 2.89–2.94 Å
S ×1 at 0.0408 0.1804 0.5835; neighbours 1 Nb at 2.27 Å, 1 Cu at 2.32 Å, 2 Na at 2.71–2.94 Å
Volume 182.2 Å³ per formula unit, formation energy -159 kcal/mol

LaScTl2
Space group Amm2 (No. 38), 8 atoms in the conventional cell
Cell: a = 3.446 Å, b = 7.017 Å, c = 8.723 Å
La ×2 at 0.0000 0.5000 0.1423; neighbours 8 Tl at 3.27–3.32 Å, 2 La at 3.45 Å, 4 Sc at 3.52–4.62 Å
Sc ×2 at 0.0000 0.0000 0.1124; neighbours 8 Tl at 3.26–3.32 Å, 2 Sc at 3.45 Å, 4 La at 3.52–4.62 Å
Tl ×4 at 0.5000 0.7745 0.3726; neighbours 3 Tl at 3.17–3.45 Å, 4 Sc at 3.26–3.32 Å, 4 La at 3.27–3.32 Å
Volume 105.5 Å³ per formula unit, formation energy -37 kcal/mol

K3Mn2O8
Space group P2_1/m (No. 11), 26 atoms in the conventional cell
Cell: a = 7.782 Å, b = 5.695 Å, c = 9.672 Å, β = 112.07 °
K ×2 at 0.3525 0.7500 0.9567; neighbours 10 O at 2.65–2.98 Å
K ×2 at 0.1648 0.7500 0.5479; neighbours 10 O at 2.73–2.99 Å
K ×2 at 0.7126 0.7500 0.7186; neighbours 11 O at 2.70–3.47 Å
Mn ×2 at 0.4267 0.2500 0.6633; neighbours 4 O at 1.64 Å
Mn ×2 at 0.0565 0.2500 0.8484; neighbours 4 O at 1.61 Å
O ×2 at 0.9030 0.2500 0.9230; neighbours 1 Mn at 1.61 Å, 3 K at 2.65–3.47 Å
O ×2 at 0.2615 0.2500 0.9781; neighbours 1 Mn at 1.62 Å, 4 K at 2.83–2.96 Å
O ×4 at 0.0320 0.4822 0.7462; neighbours 1 Mn at 1.62 Å, 4 K at 2.84–2.99 Å
O ×2 at 0.2152 0.2500 0.5333; neighbours 1 Mn at 1.65 Å, 4 K at 2.70–2.89 Å
O ×2 at 0.5816 0.2500 0.5854; neighbours 1 Mn at 1.64 Å, 4 K at 2.73–3.13 Å
O ×4 at 0.4527 0.4854 0.7689; neighbours 1 Mn at 1.65 Å, 4 K at 2.69–2.87 Å
Volume 198.6 Å³ per formula unit, formation energy -480 kcal/mol

K3Rh
Space group P6_3/mmc (No. 194), 8 atoms in the conventional cell
Cell: a = 7.842 Å, c = 5.596 Å
K ×6 at 0.3745 0.1873 0.7500; neighbours 4 Rh at 3.43–3.93 Å, 8 K at 3.44–4.41 Å
Rh ×2 at 0.6667 0.3333 0.2500; neighbours 12 K at 3.43–3.93 Å
Volume 149.0 Å³ per formula unit, formation energy 62 kcal/mol